Relaxed crystal structures (calculated, ±0.7 kcal/mol per atom)

YbSF
Space group P6_3/mmc (No. 194), 12 atoms in the conventional cell
Cell: a = 3.965 Å, c = 16.432 Å
Yb ×2 at 0.6667 0.3333 0.7500; neighbours 6 F at 2.29 Å, 2 S at 2.69 Å
Yb ×2 at 0.0000 0.0000 0.5000; neighbours 6 S at 2.69 Å
S ×4 at 0.6667 0.3333 0.5860; neighbours 4 Yb at 2.69 Å
F ×2 at 0.6667 0.3333 0.2500; neighbours 3 Yb at 2.29 Å
F ×2 at 0.0000 0.0000 0.7500; neighbours 3 Yb at 2.29 Å
Volume 55.9 Å³ per formula unit, formation energy −209 kcal/mol
Same arrangement of atoms: YSF, TmSeF, LuSeF

SbF3
Space group Ama2 (No. 40), 16 atoms in the conventional cell
Cell: a = 7.207 Å, b = 7.341 Å, c = 4.849 Å
Sb ×4 at 0.7500 0.7082 0.4963; neighbours 3 F at 1.94 Å
F ×4 at 0.7500 0.9557 0.6400; neighbours 1 Sb at 1.95 Å
F ×8 at 0.0703 0.2070 0.2264; neighbours 1 Sb at 1.94 Å
Volume 64.1 Å³ per formula unit, formation energy −223 kcal/mol

SbF4
Space group P2_1/c (No. 14), 80 atoms in the conventional cell
Cell: a = 9.262 Å, b = 11.954 Å, c = 11.595 Å, β = 107.24 °
Sb ×4 at 0.2438 0.5763 0.9426; neighbours 6 F at 1.84–1.91 Å
Sb ×4 at 0.7753 0.6606 0.4563; neighbours 6 F at 1.85–1.96 Å
Sb ×4 at 0.1975 0.9046 0.7905; neighbours 3 F at 1.90–2.02 Å
Sb ×4 at 0.3947 0.8487 0.1478; neighbours 4 F at 1.88–2.29 Å
F ×4 at 0.6474 0.4179 0.1737; neighbours 1 Sb at 1.91 Å
F ×4 at 0.6261 0.6868 0.5318; neighbours 1 Sb at 1.87 Å
F ×4 at 0.1399 0.7944 0.3712; neighbours 1 Sb at 1.88 Å
F ×4 at 0.3426 0.8884 0.9583; neighbours 2 Sb at 2.02–2.16 Å
F ×4 at 0.3586 0.4546 0.0129; neighbours 1 Sb at 1.84 Å
F ×4 at 0.8552 0.0784 0.4368; neighbours 1 Sb at 1.89 Å
F ×4 at 0.0833 0.1187 0.1206; neighbours 1 Sb at 1.86 Å
F ×4 at 0.3297 0.0199 0.7724; neighbours 1 Sb at 1.90 Å
F ×4 at 0.3884 0.6772 0.0421; neighbours 1 Sb at 1.91 Å
F ×4 at 0.1829 0.6589 0.6012; neighbours 1 Sb at 1.88 Å
F ×4 at 0.1372 0.0576 0.9171; neighbours 1 Sb at 1.90 Å
F ×4 at 0.0924 0.4909 0.8398; neighbours 1 Sb at 1.85 Å
F ×4 at 0.8930 0.7773 0.5384; neighbours 1 Sb at 1.85 Å
F ×4 at 0.6528 0.2995 0.7434; neighbours 2 Sb at 2.00–2.29 Å
F ×4 at 0.6514 0.9650 0.8734; neighbours 2 Sb at 1.96–2.27 Å
F ×4 at 0.6715 0.7483 0.3246; neighbours 1 Sb at 1.87 Å
Volume 76.6 Å³ per formula unit, formation energy −278 kcal/mol